Crystal structures of NaY3 (calculated, from a machine-learned potential, ±7 meV/atom)

1) I4/mmm, 130.1 Å³ per formula unit, energy above the lowest 4 meV/atom
   Na: 12 Y at 3.48–3.64 Å
   Y: 8 Y at 3.48–3.64 Å, 4 Na at 3.64 Å
   Y: 4 Na at 3.48 Å, 8 Y at 3.64 Å

2) Fm-3m, 129.3 Å³ per formula unit, energy above the lowest 0 meV/atom
   Na: 14 Y at 3.48–4.01 Å
   Y: 10 Y at 3.48–4.01 Å, 4 Na at 3.48 Å
   Y: 8 Y at 3.48 Å, 6 Na at 4.01 Å